# Crystal structures (computed, ±5 kJ/mol per atom)

Cs2NaNF6
Space group Cm (No. 8), 20 atoms in the conventional cell
Cell: a = 7.790 Å, b = 12.439 Å, c = 5.408 Å, β = 131.64 °
Cs ×4 at 0.3131 0.2808 0.4687; neighbours 9 F at 2.77–3.52 Å
Na ×2 at 0.8722 0.5000 0.0274; neighbours 4 F at 2.13–2.60 Å
N ×2 at 0.5540 0.5000 0.1021; neighbours 3 F at 1.36–1.39 Å
F ×2 at 0.2365 0.5000 0.4188; neighbours 1 Na at 2.13 Å, 2 Cs at 2.77 Å
F ×4 at 0.9317 0.0849 0.0714; neighbours 1 N at 1.36 Å, 3 Cs at 3.20–3.30 Å
F ×4 at 0.3029 0.1723 0.9651; neighbours 1 Na at 2.18 Å, 4 Cs at 2.91–3.05 Å
F ×2 at 0.7419 0.5000 0.4419; neighbours 1 N at 1.39 Å, 1 Na at 2.60 Å, 2 Cs at 3.52 Å
Volume 195.8 Å³ per formula unit, formation energy -1750 kJ/mol

Li3CrP2O8
Space group P2_1 (No. 4), 56 atoms in the conventional cell
Cell: a = 7.931 Å, b = 9.970 Å, c = 8.299 Å, β = 105.62 °
Li ×2 at 0.2348 0.3214 0.4402; neighbours 4 O at 1.87–2.32 Å
Li ×2 at 0.3365 0.3470 0.1101; neighbours 4 O at 1.87–2.06 Å
Li ×2 at 0.1491 0.6522 0.9527; neighbours 4 O at 1.82–1.98 Å
Li ×2 at 0.1263 0.1551 0.8624; neighbours 3 O at 1.82–1.86 Å
Li ×2 at 0.1675 0.8389 0.4349; neighbours 4 O at 1.96–2.02 Å
Li ×2 at 0.9713 0.5722 0.4870; neighbours 4 O at 1.93–2.06 Å
Cr ×2 at 0.6105 0.1291 0.3462; neighbours 6 O at 1.94–2.21 Å
Cr ×2 at 0.6217 0.3574 0.8732; neighbours 5 O at 1.90–2.05 Å
P ×2 at 0.7127 0.4074 0.1958; neighbours 4 O at 1.50–1.57 Å
P ×2 at 0.7948 0.5900 0.7801; neighbours 4 O at 1.50–1.57 Å
P ×2 at 0.6784 0.0911 0.6664; neighbours 4 O at 1.50–1.58 Å
P ×2 at 0.7795 0.9190 0.2592; neighbours 4 O at 1.49–1.60 Å
O ×2 at 0.5062 0.1211 0.5323; neighbours 1 P at 1.54 Å, 1 Cr at 1.94 Å
O ×2 at 0.6761 0.3170 0.3327; neighbours 1 P at 1.54 Å, 1 Cr at 1.96 Å, 1 Li at 2.00 Å
O ×2 at 0.3085 0.6799 0.1792; neighbours 1 P at 1.54 Å, 1 Cr at 1.94 Å, 1 Li at 1.98 Å
O ×2 at 0.2155 0.3271 0.8818; neighbours 1 P at 1.49 Å, 2 Li at 1.85–1.89 Å
O ×2 at 0.8527 0.6528 0.6391; neighbours 1 P at 1.50 Å, 2 Li at 1.87–1.94 Å
O ×2 at 0.9247 0.8905 0.4178; neighbours 1 P at 1.52 Å, 3 Li at 1.96–2.07 Å
O ×2 at 0.4620 0.9346 0.9435; neighbours 1 P at 1.57 Å, 1 Cr at 1.97 Å, 1 Li at 1.97 Å
O ×2 at 0.6211 0.6524 0.8047; neighbours 1 P at 1.57 Å, 1 Cr at 1.94 Å, 1 Li at 2.06 Å
O ×2 at 0.0726 0.1022 0.0520; neighbours 1 P at 1.51 Å, 2 Li at 1.82 Å
O ×2 at 0.2464 0.9376 0.2616; neighbours 1 P at 1.57 Å, 1 Cr at 1.90 Å, 1 Li at 1.98 Å
O ×2 at 0.7723 0.0699 0.2141; neighbours 1 P at 1.55 Å, 1 Li at 1.86 Å, 1 Cr at 1.99 Å
O ×2 at 0.1914 0.8333 0.9185; neighbours 1 P at 1.55 Å, 1 Li at 1.87 Å, 1 Cr at 1.97 Å
O ×2 at 0.5991 0.9099 0.3092; neighbours 1 P at 1.60 Å, 2 Cr at 2.05–2.21 Å, 1 Li at 2.32 Å
O ×2 at 0.7099 0.9466 0.7157; neighbours 1 P at 1.50 Å, 2 Li at 1.87–1.93 Å
O ×2 at 0.1871 0.6373 0.4318; neighbours 1 P at 1.58 Å, 2 Li at 2.00–2.02 Å, 1 Cr at 2.09 Å
O ×2 at 0.1935 0.0309 0.7248; neighbours 1 P at 1.50 Å, 2 Li at 1.86–1.93 Å
Volume 158.0 Å³ per formula unit, formation energy -3409 kJ/mol

Li6CoMn3O10
Space group Cm (No. 8), 40 atoms in the conventional cell
Cell: a = 5.151 Å, b = 2.793 Å, c = 24.338 Å, β = 91.00 °
Li ×2 at 0.1917 0.5000 0.0977; neighbours 6 O at 2.08–2.15 Å
Li ×2 at 0.1133 0.0000 0.2978; neighbours 6 O at 2.07–2.16 Å
Li ×2 at 0.0479 0.5000 0.5041; neighbours 6 O at 1.98–2.43 Å
Li ×2 at 0.3658 0.5000 0.7030; neighbours 5 O at 1.99–2.14 Å
Li ×2 at 0.2735 0.0000 0.8974; neighbours 6 O at 2.03–2.17 Å
Li ×2 at 0.2086 0.0000 0.6028; neighbours 6 O at 2.11–2.15 Å
Mn ×2 at 0.4814 0.5000 0.9984; neighbours 6 O at 1.91–2.22 Å, 2 Mn at 2.79 Å
Mn ×2 at 0.3206 0.5000 0.3966; neighbours 6 O at 1.90–2.20 Å, 2 Mn at 2.79 Å
Mn ×2 at 0.4026 0.0000 0.1975; neighbours 6 O at 1.92–2.21 Å, 2 Mn at 2.79 Å
Co ×2 at 0.0912 0.5000 0.8049; neighbours 6 O at 1.91–1.98 Å
O ×2 at 0.3556 0.0000 0.0452; neighbours 3 Mn at 1.92–2.22 Å, 3 Li at 2.08–2.13 Å
O ×2 at 0.2755 0.5000 0.2438; neighbours 3 Mn at 1.92–2.21 Å, 3 Li at 2.10–2.16 Å
O ×2 at 0.1812 0.0000 0.4400; neighbours 3 Mn at 1.90–2.12 Å, 3 Li at 2.21–2.43 Å
O ×2 at 0.0436 0.5000 0.6567; neighbours 6 Li at 1.99–2.15 Å
O ×2 at 0.4249 0.5000 0.8464; neighbours 3 Co at 1.93–1.98 Å, 3 Li at 2.03–2.16 Å
O ×2 at 0.0291 0.0000 0.1511; neighbours 3 Mn at 1.92–2.21 Å, 3 Li at 2.09–2.15 Å
O ×2 at 0.4516 0.0000 0.3497; neighbours 3 Mn at 1.93–2.20 Å, 3 Li at 2.07–2.13 Å
O ×2 at 0.3733 0.5000 0.5487; neighbours 6 Li at 1.98–2.15 Å
O ×2 at 0.2591 0.0000 0.7656; neighbours 3 Co at 1.91–1.95 Å, 2 Li at 2.14 Å
O ×2 at 0.1097 0.5000 0.9526; neighbours 3 Mn at 1.91–2.20 Å, 3 Li at 2.12–2.17 Å
Volume 175.1 Å³ per formula unit, formation energy -3629 kJ/mol

CaLaCrSnO6
Space group Pc (No. 7), 20 atoms in the conventional cell
Cell: a = 5.506 Å, b = 5.592 Å, c = 9.550 Å, β = 124.99 °
Ca ×2 at 0.7618 0.2027 0.2506; neighbours 8 O at 2.35–2.77 Å
La ×2 at 0.2406 0.7112 0.2496; neighbours 12 O at 2.39–3.37 Å
Cr ×2 at 1.0000 0.7503 0.5006; neighbours 6 O at 1.99–2.00 Å
Sn ×2 at 0.4988 0.7507 0.9991; neighbours 6 O at 2.04 Å
O ×2 at 0.6732 0.2235 0.7535; neighbours 1 Cr at 1.99 Å, 1 Sn at 2.04 Å, 2 La at 2.39–3.17 Å, 1 Ca at 2.44 Å
O ×2 at 0.8368 0.9645 0.0435; neighbours 1 Cr at 1.99 Å, 1 Sn at 2.04 Å, 2 La at 2.41–3.37 Å, 2 Ca at 2.61–2.75 Å
O ×2 at 0.2428 0.9577 0.4568; neighbours 1 Cr at 1.99 Å, 1 Sn at 2.04 Å, 2 La at 2.41–3.36 Å, 2 Ca at 2.60–2.77 Å
O ×2 at 0.7550 0.4540 0.0467; neighbours 1 Cr at 2.00 Å, 1 Sn at 2.05 Å, 1 Ca at 2.38 Å, 2 La at 2.65–2.78 Å
O ×2 at 0.1548 0.4596 0.4532; neighbours 1 Cr at 2.00 Å, 1 Sn at 2.05 Å, 1 Ca at 2.38 Å, 2 La at 2.65–2.76 Å
O ×2 at 0.3363 0.7287 0.7463; neighbours 1 Cr at 1.99 Å, 1 Sn at 2.04 Å, 1 Ca at 2.35 Å, 2 La at 2.52–3.18 Å
Volume 120.4 Å³ per formula unit, formation energy -2766 kJ/mol

Na13Mn5Si12O36
Space group P1 (No. 1), 66 atoms in the conventional cell
Cell: a = 7.364 Å, b = 10.201 Å, c = 10.237 Å, α = 88.37 °, β = 89.42 °, γ = 89.00 °
Na: neighbours 6 to 10 O at 2.20–3.04 Å
Mn: neighbours 6 O at 1.91–2.64 Å
Si: neighbours 4 O at 1.58–1.66 Å
O: neighbours 1 to 2 Si at 1.58–1.66 Å, 0 to 2 Mn at 1.91–2.64 Å, 2 to 4 Na at 2.20–3.04 Å
Volume 768.6 Å³ per formula unit, formation energy -17363 kJ/mol

MgCePd
Space group P-62m (No. 189), 9 atoms in the conventional cell
Cell: a = 7.657 Å, c = 4.072 Å
Ce ×3 at 0.0000 0.5837 0.0000; neighbours 5 Pd at 3.07–3.19 Å, 6 Mg at 3.34–3.44 Å, 6 Ce at 3.99–4.07 Å
Mg ×3 at 0.7625 0.7625 0.5000; neighbours 4 Pd at 2.73–2.99 Å, 2 Mg at 3.15 Å, 6 Ce at 3.34–3.44 Å
Pd ×1 at 0.0000 0.0000 0.0000; neighbours 6 Mg at 2.73 Å, 3 Ce at 3.19 Å
Pd ×2 at 0.6667 0.3333 0.5000; neighbours 3 Mg at 2.99 Å, 6 Ce at 3.07 Å
Volume 68.9 Å³ per formula unit, formation energy -186 kJ/mol

Lu4V4O13
Space group P1 (No. 1), 42 atoms in the conventional cell
Cell: a = 6.956 Å, b = 7.518 Å, c = 11.253 Å, α = 107.78 °, β = 92.41 °, γ = 112.86 °
Lu ×1 at 0.7092 0.4385 0.7329; neighbours 8 O at 2.15–3.05 Å
Lu ×1 at 0.2546 0.9106 0.7089; neighbours 7 O at 2.10–3.04 Å
Lu ×1 at 0.8301 0.0313 0.7392; neighbours 7 O at 2.14–2.71 Å
Lu ×1 at 0.2287 0.5893 0.2679; neighbours 6 O at 2.16–2.44 Å
Lu ×1 at 0.2917 0.1501 0.3138; neighbours 7 O at 2.12–2.43 Å
Lu ×1 at 0.4323 0.0390 0.0166; neighbours 7 O at 2.19–2.59 Å
Lu ×1 at 0.7562 0.0355 0.2738; neighbours 6 O at 2.14–2.33 Å
Lu ×1 at 0.9102 0.9114 0.9787; neighbours 6 O at 2.08–2.94 Å
V ×1 at 0.6762 0.4599 0.2372; neighbours 5 O at 1.75–2.18 Å
V ×1 at 0.9448 0.4340 0.9925; neighbours 5 O at 1.87–2.10 Å
V ×1 at 0.5284 0.0200 0.5026; neighbours 6 O at 1.92–2.20 Å
V ×1 at 0.4893 0.5450 0.9916; neighbours 5 O at 1.88–2.19 Å
V ×1 at 0.9611 0.8465 0.4725; neighbours 5 O at 1.72–2.02 Å
V ×1 at 0.2292 0.5199 0.7488; neighbours 5 O at 1.74–2.06 Å
V ×1 at 0.5641 0.5657 0.5260; neighbours 6 O at 1.97–2.14 Å
V ×1 at 0.0142 0.4508 0.4957; neighbours 6 O at 1.72–2.36 Å
O ×1 at 0.4096 0.4266 0.8136; neighbours 2 V at 1.88 Å, 1 Lu at 2.29 Å
O ×1 at 0.2296 0.5302 0.0632; neighbours 2 V at 1.87–1.99 Å, 1 Lu at 2.21 Å
O ×1 at 0.9953 0.3728 0.8049; neighbours 2 V at 1.84–2.09 Å, 2 Lu at 2.22–2.39 Å
O ×1 at 0.6305 0.8419 0.0773; neighbours 1 V at 1.94 Å, 3 Lu at 2.16–2.59 Å
O ×1 at 0.4442 0.9115 0.3217; neighbours 1 V at 1.92 Å, 3 Lu at 2.17–2.43 Å
O ×1 at 0.3711 0.7799 0.8396; neighbours 1 V at 1.74 Å, 2 Lu at 2.20–2.28 Å
O ×1 at 0.1654 0.9929 0.1178; neighbours 3 Lu at 2.08–2.19 Å
O ×1 at 0.0565 0.3138 0.3228; neighbours 1 V at 2.00 Å, 3 Lu at 2.20–2.39 Å
O ×1 at 0.5901 0.1946 0.2213; neighbours 1 V at 1.79 Å, 3 Lu at 2.14–2.32 Å
O ×1 at 0.7868 0.1410 0.9506; neighbours 1 V at 1.93 Å, 3 Lu at 2.30–2.50 Å
O ×1 at 0.8185 0.5564 0.4354; neighbours 4 V at 1.91–2.18 Å
O ×1 at 0.1530 0.0230 0.8770; neighbours 4 Lu at 2.10–2.71 Å
O ×1 at 0.4619 0.4878 0.3275; neighbours 2 V at 1.88–2.14 Å, 2 Lu at 2.20–2.30 Å
O ×1 at 0.9180 0.5379 0.1839; neighbours 2 V at 1.75–2.10 Å, 1 Lu at 2.16 Å
O ×1 at 0.2104 0.7792 0.4831; neighbours 3 V at 1.99–2.36 Å, 2 Lu at 2.38–2.44 Å
O ×1 at 0.9792 0.9240 0.3426; neighbours 1 V at 1.72 Å, 2 Lu at 2.24–2.29 Å
O ×1 at 0.7995 0.5822 0.9408; neighbours 2 V at 1.96–2.19 Å, 2 Lu at 2.18–2.20 Å
O ×1 at 0.5202 0.3744 0.0767; neighbours 2 V at 1.85–1.89 Å, 1 Lu at 2.22 Å
O ×1 at 0.6830 0.8465 0.5178; neighbours 3 V at 1.98–2.02 Å, 1 Lu at 2.40 Å
O ×1 at 0.4865 0.2712 0.5145; neighbours 2 V at 1.99–2.02 Å, 2 Lu at 2.30–2.51 Å
O ×1 at 0.0756 0.0349 0.6277; neighbours 1 V at 1.79 Å, 2 Lu at 2.14–2.16 Å
O ×1 at 0.8267 0.2166 0.4913; neighbours 2 V at 1.72–2.06 Å, 2 Lu at 2.33–3.05 Å
O ×1 at 0.6987 0.7090 0.7106; neighbours 1 V at 2.01 Å, 3 Lu at 2.14–2.94 Å
O ×1 at 0.2867 0.5074 0.5798; neighbours 3 V at 1.91–1.97 Å, 1 Lu at 3.04 Å
O ×1 at 0.0141 0.5947 0.6677; neighbours 2 V at 1.91–2.06 Å, 2 Lu at 2.20–2.27 Å
O ×1 at 0.5691 0.1021 0.6920; neighbours 1 V at 2.00 Å, 3 Lu at 2.16–2.21 Å
Volume 253.8 Å³ per formula unit, formation energy -6281 kJ/mol

K6Zr3H8O12F12
Space group Pnma (No. 62), 164 atoms in the conventional cell
Cell: a = 14.335 Å, b = 13.595 Å, c = 10.806 Å
K ×8 at 0.6095 0.4592 0.1284; neighbours 5 F at 2.56–2.90 Å, 5 O at 2.84–3.34 Å
K ×8 at 0.6788 0.8932 0.4312; neighbours 5 F at 2.55–2.97 Å, 4 O at 2.69–3.45 Å
K ×8 at 0.8872 0.8793 0.1816; neighbours 6 F at 2.60–3.03 Å, 4 O at 2.76–3.54 Å
Zr ×4 at 0.9050 0.2500 0.6322; neighbours 4 F at 2.04–2.10 Å, 4 O at 2.17–2.20 Å
Zr ×8 at 0.8377 0.1079 0.3322; neighbours 4 F at 2.03–2.08 Å, 4 O at 2.14–2.18 Å
H ×4 at 0.6912 0.2500 0.1790; neighbours 1 O at 0.98 Å
H ×4 at 0.6352 0.2500 0.9478; neighbours 1 O at 0.99 Å
H ×8 at 0.5124 0.0508 0.3973; neighbours 1 O at 0.98 Å
H ×8 at 0.6503 0.1929 0.4332; neighbours 1 O at 0.98 Å
H ×4 at 0.5008 0.2500 0.4783; neighbours 1 O at 0.97 Å
H ×4 at 0.9140 0.2500 0.1036; neighbours 1 O at 0.97 Å
O ×8 at 0.9306 0.1396 0.4871; neighbours 1 O at 1.51 Å, 2 Zr at 2.18–2.20 Å, 2 K at 2.95–3.15 Å
O ×8 at 0.8293 0.1407 0.5258; neighbours 1 O at 1.51 Å, 2 Zr at 2.14–2.17 Å, 2 K at 2.84–3.54 Å
O ×4 at 0.7778 0.2500 0.2884; neighbours 1 O at 1.49 Å, 2 Zr at 2.17 Å
O ×4 at 0.8797 0.2500 0.2588; neighbours 1 O at 1.49 Å, 2 Zr at 2.17 Å
O ×4 at 0.6888 0.2500 0.0053; neighbours 1 H at 0.99 Å, 1 O at 1.46 Å, 4 K at 2.83–3.34 Å
O ×4 at 0.6378 0.2500 0.1225; neighbours 1 H at 0.98 Å, 1 O at 1.46 Å, 2 K at 2.87 Å
O ×8 at 0.5392 0.0285 0.4760; neighbours 1 H at 0.98 Å, 1 O at 1.46 Å, 4 K at 2.76–3.45 Å
O ×4 at 0.6252 0.2500 0.4767; neighbours 2 H at 0.98 Å, 2 K at 2.83 Å
O ×4 at 0.9330 0.2500 0.0173; neighbours 2 H at 0.97 Å, 2 K at 2.69 Å
F ×8 at 0.6959 0.0868 0.3641; neighbours 1 Zr at 2.08 Å, 2 K at 2.74–2.90 Å
F ×8 at 0.7924 0.0586 0.1636; neighbours 1 Zr at 2.05 Å, 3 K at 2.63–2.80 Å
F ×8 at 0.6555 0.0346 0.8883; neighbours 1 Zr at 2.03 Å, 3 K at 2.60–2.68 Å
F ×8 at 0.9613 0.0682 0.2445; neighbours 1 Zr at 2.08 Å, 2 K at 2.56–2.86 Å
F ×8 at 0.9312 0.1355 0.7486; neighbours 1 Zr at 2.04 Å, 3 K at 2.55–2.79 Å
F ×4 at 0.5510 0.2500 0.8550; neighbours 1 Zr at 2.10 Å, 2 K at 2.72 Å
F ×4 at 0.7807 0.2500 0.7313; neighbours 1 Zr at 2.08 Å, 4 K at 2.97–3.03 Å
Volume 526.5 Å³ per formula unit, formation energy -9174 kJ/mol